Lowest-energy products of mixtures of solids, 0 K (computed, from a machine-learned potential)

SmN + Y → Sm + YN   -0.55 ± 0.3 eV
OsO2 + PdO: no products of lower energy found
BaBr2 + SnBr4: no products of lower energy found
PdBr2 + Au: no products of lower energy found
TiO2 + Sb2O5: no products of lower energy found
9 AsCl5 + 15 Eu → 4 As + 5 AsCl3 + 15 EuCl2   -113.32 ± 0.8 eV

SmN + CrN: no products of lower energy found
SnCl2 + CoCl2: no products of lower energy found
Li2Te + TiTe2: no products of lower energy found
CaF2 + AuF3: no products of lower energy found
3 IrS2 + 4 In ⟶ 3 Ir + 2 In2S3   -3.28 ± 0.4 eV
Cs2Se + EuSe: no products of lower energy found

SmN + EuN: no products of lower energy found
ZnO + Np2O5: no products of lower energy found
Rb2Se + Dy → 2 Rb + DySe   -8 ± 4 kcal/mol
NaCl + Sn: no products of lower energy found
PtF4 + Pu → Pt + PuF4   -293 ± 3 kcal/mol
BiI3 + 3 Ag → Bi + 3 AgI   -8 ± 3 kcal/mol

SmN + Eu: no products of lower energy found
PBr3 + PdBr2: no products of lower energy found
Nb2O5 + B2O3 -> 2 NbBO4   -57 ± 19 kJ/mol

4 SmN + 3 Th → Sm + SmTh + 2 SmThN2   −0.36 ± 0.9 eV
BF3 + Sn: no products of lower energy found
HBr + FeBr2: no products of lower energy found
SiBr4 + PrBr3: no products of lower energy found
21 NiTe + 14 Al → 12 NiAl + Al2Te3 + 9 NiTe2   −14.79 ± 1.5 eV
YI3 + BaI2: no products of lower energy found

2 SmN + 3 Hf → 2 Sm + Hf3N2   -1.24 ± 0.6 eV
HfCl4 + Bi: no products of lower energy found
PuTe2 + Ag: no products of lower energy found
Ce2Se3 + Pr → 2 CeSe + PrSe   -1.74 ± 0.2 eV
HfBr4 + EuBr3: no products of lower energy found
SrO + K: no products of lower energy found

Polymorphs of Sm3NbO7 (±1.7 kcal/mol)

1) P-1, 151.6 Å³ per formula unit, energy above the lowest 1.2 kcal/mol
   Sm: 7 to 8 O at 2.22–3.16 Å
   Nb: 6 O at 1.96–2.03 Å
   O: 0 to 2 Nb at 1.96–2.03 Å, 2 to 4 Sm at 2.22–3.16 Å
2) C222_1, 151.3 Å³ per formula unit, energy above the lowest 0.0 kcal/mol
   Sm: 7 to 8 O at 2.24–2.82 Å
   Nb: 6 O at 1.94–2.01 Å
   O: 0 to 2 Nb at 1.94–2.01 Å, 2 to 4 Sm at 2.24–2.82 Å
3) Cmcm, 148.8 Å³ per formula unit, energy above the lowest 1.8 kcal/mol
   Sm: 7 to 8 O at 2.24–2.66 Å
   Nb: 6 O at 1.97 Å
   O: 2 to 4 Sm at 2.24–2.66 Å, 0 to 2 Nb at 1.97 Å
4) Pnma, 150.4 Å³ per formula unit, energy above the lowest 0.9 kcal/mol
   Sm: 7 to 8 O at 2.26–3.13 Å
   Nb: 6 O at 1.92–2.04 Å
   O: 0 to 2 Nb at 1.92–2.04 Å, 2 to 4 Sm at 2.26–3.13 Å

Polymorphs of Sr2SmNbO6 (±6 kJ/mol)

1) Fm-3m, 148.7 Å³ per formula unit, relative energy 96.2 kJ/mol; a = 8.410 Å
   Sr (0.750, 0.250, 0.750): 12 O at 2.98 Å
   Sm (0.500, 0.000, 0.000): 6 O at 2.24 Å
   Nb (0.500, 0.000, 0.500): 6 O at 1.97 Å
   O (0.234, 0.000, 0.000): 1 Nb at 1.97 Å, 1 Sm at 2.24 Å, 4 Sr at 2.98 Å

2) Pn-3, 144.8 Å³ per formula unit, relative energy 30.6 kJ/mol; a = 8.336 Å; origin choice 2
   Sr (0.250, 0.250, 0.250): 12 O at 2.94 Å
   Sr (0.750, 0.750, 0.250): 8 O at 2.50–3.03 Å
   Sm (0.000, 0.000, 0.000): 6 O at 2.28 Å
   Nb (0.500, 0.500, 0.500): 6 O at 1.99 Å
   O (0.966, 0.042, 0.268): 1 Nb at 1.99 Å, 1 Sm at 2.28 Å, 3 Sr at 2.50–3.03 Å

3) P2_1/c, 142.8 Å³ per formula unit, relative energy 0.0 kJ/mol; a = 5.812 Å, b = 5.938 Å, c = 10.093 Å, β = 124.9 °
   Sr (0.741, 0.957, 0.751): 8 O at 2.49–2.96 Å
   Sm (0.000, 0.500, 0.000): 6 O at 2.29 Å
   Nb (0.500, 0.500, 0.500): 6 O at 1.99 Å
   O (0.365, 0.226, 0.551): 1 Nb at 2.00 Å, 1 Sm at 2.30 Å, 3 Sr at 2.52–2.96 Å
   O (0.821, 0.968, 0.231): 1 Nb at 1.99 Å, 1 Sm at 2.29 Å, 2 Sr at 2.49–2.60 Å
   O (0.730, 0.310, 0.455): 1 Nb at 1.99 Å, 1 Sm at 2.29 Å, 3 Sr at 2.51–2.93 Å

Polymorphs of K2Na2MgSm2Nb2O10 (±3 kcal/mol)

a) Cm, 284.0 Å³ per formula unit, relative energy 29.3 kcal/mol
   K: 8 O at 2.51–3.46 Å
   Na: 5 O at 2.18–2.60 Å
   Sm: 8 O at 2.34–3.16 Å
   Mg: 3 O at 1.83–1.91 Å
   Nb: 5 O at 1.85–2.30 Å
   O: 0 to 1 Mg at 1.83–1.91 Å, 1 Nb at 1.85–2.30 Å, 1 Na at 2.18–2.60 Å, 0 to 4 K at 2.51–3.46 Å, 0 to 2 Sm at 2.34–3.16 Å

b) P1, 281.5 Å³ per formula unit, relative energy 10.1 kcal/mol
   K: 8 O at 2.57–3.54 Å
   Na: 4 to 5 O at 2.22–2.62 Å
   Sm: 7 O at 2.30–2.81 Å
   Mg: 4 O at 1.92–1.99 Å
   Nb: 5 O at 1.89–2.32 Å
   O: 0 to 1 Mg at 1.92–1.99 Å, 1 Nb at 1.89–2.32 Å, 0 to 1 Na at 2.22–2.62 Å, 0 to 4 K at 2.57–3.54 Å, 0 to 2 Sm at 2.30–2.81 Å

c) P1, 313.2 Å³ per formula unit, relative energy 0.0 kcal/mol
   K: 6 O at 2.60–3.35 Å
   Na: 4 O at 2.20–2.89 Å
   Sm: 7 to 8 O at 2.29–2.53 Å
   Mg: 3 O at 2.03–2.12 Å
   Nb: 5 O at 1.78–2.10 Å
   O: 1 Nb at 1.78–2.10 Å, 0 to 1 Na at 2.20–2.89 Å, 0 to 4 K at 2.60–3.35 Å, 0 to 2 Sm at 2.29–2.53 Å, 0 to 1 Mg at 2.03–2.12 Å

Polymorphs of Ba2SmNbO6 (±7 meV/atom)

1) Pn-3, 153.5 Å³ per formula unit, relative energy 0 meV/atom; a = 8.499 Å; origin choice 2
   Ba (0.250, 0.250, 0.250): 12 O at 3.01 Å
   Ba (0.750, 0.750, 0.250): 12 O at 2.81–3.21 Å
   Sm (0.000, 0.000, 0.000): 6 O at 2.28 Å
   Nb (0.500, 0.500, 0.500): 6 O at 1.99 Å
   O (0.984, 0.018, 0.267): 1 Nb at 1.99 Å, 1 Sm at 2.28 Å, 4 Ba at 2.81–3.21 Å

2) Fm-3m, 154.0 Å³ per formula unit, relative energy 3 meV/atom; a = 8.509 Å
   Ba (0.750, 0.750, 0.250): 12 O at 3.01 Å
   Sm (0.000, 0.000, 0.000): 6 O at 2.27 Å
   Nb (0.500, 0.000, 0.000): 6 O at 1.99 Å
   O (0.000, 0.267, 0.000): 1 Nb at 1.99 Å, 1 Sm at 2.27 Å, 4 Ba at 3.01 Å